# Relaxed crystal structures (calculated, from a machine-learned potential, ±0.07 eV/atom)

MgZn4V2O8
Space group P-1 (No. 2), 15 atoms in the conventional cell
Cell: a = 5.857 Å, b = 5.868 Å, c = 6.159 Å, α = 90.98 °, β = 117.71 °, γ = 119.43 °
Mg ×1 at 0.5000 0.5000 0.5000; neighbours 6 O at 2.12–2.25 Å
V ×1 at 0.5000 0.0000 0.0000; neighbours 6 O at 2.04–2.18 Å
V ×1 at 0.0000 0.5000 0.5000; neighbours 6 O at 1.92–2.10 Å
Zn ×2 at 0.8005 0.6419 0.9662; neighbours 4 O at 1.83–2.08 Å
Zn ×1 at 0.5000 0.0000 0.5000; neighbours 6 O at 1.94–2.19 Å
Zn ×1 at 0.0000 0.0000 0.5000; neighbours 6 O at 1.95–2.19 Å
O ×2 at 0.5022 0.7598 0.2361; neighbours 3 Zn at 2.00–2.15 Å, 1 V at 2.04 Å, 1 Mg at 2.25 Å
O ×2 at 0.5107 0.2595 0.2485; neighbours 2 Zn at 2.06–2.19 Å, 2 V at 2.10 Å, 1 Mg at 2.12 Å
O ×2 at 0.9514 0.2318 0.6800; neighbours 3 Zn at 1.83–1.95 Å, 1 V at 1.92 Å
O ×2 at 0.9934 0.7325 0.7438; neighbours 2 V at 2.04–2.18 Å, 2 Zn at 2.08–2.19 Å, 1 Mg at 2.12 Å
Volume 154.7 Å³ per formula unit, formation energy −2.075 eV/atom

---

SrI2O
Space group Pnma (No. 62), 16 atoms in the conventional cell
Cell: a = 13.050 Å, b = 4.358 Å, c = 8.907 Å
Sr ×4 at 0.6506 0.7500 0.8916; neighbours 2 O at 2.39 Å, 4 I at 3.38–3.73 Å
I ×4 at 0.6044 0.2500 0.1767; neighbours 4 Sr at 3.38–3.73 Å
I ×4 at 0.6226 0.2500 0.5651; neighbours 1 O at 1.97 Å
O ×4 at 0.6526 0.2500 0.7814; neighbours 1 I at 1.97 Å, 2 Sr at 2.39 Å
Volume 126.6 Å³ per formula unit, formation energy −1.614 eV/atom

---

TlNd3N
Space group Imm2 (No. 44), 10 atoms in the conventional cell
Cell: a = 4.226 Å, b = 5.129 Å, c = 11.945 Å
Nd ×2 at 0.5000 0.0000 0.3774; neighbours 2 N at 2.58 Å, 4 Tl at 3.34–4.25 Å, 10 Nd at 3.41–4.23 Å
Nd ×2 at 0.5000 0.5000 0.1677; neighbours 1 N at 2.21 Å, 4 Tl at 3.32 Å, 8 Nd at 3.58–4.06 Å
Nd ×2 at 0.0000 0.5000 0.4409; neighbours 2 N at 2.36 Å, 4 Tl at 3.37–4.22 Å, 8 Nd at 3.41–3.89 Å
Tl ×2 at 0.0000 0.0000 0.1608; neighbours 12 Nd at 3.32–4.25 Å
N ×2 at 0.5000 0.5000 0.3531; neighbours 5 Nd at 2.21–2.58 Å
Volume 129.5 Å³ per formula unit, formation energy −0.793 eV/atom

---

Th2Pd
Space group I4/mcm (No. 140), 12 atoms in the conventional cell
Cell: a = 7.295 Å, c = 5.865 Å
Th ×8 at 0.6620 0.1620 0.0000; neighbours 4 Pd at 3.10 Å, 11 Th at 3.34–3.87 Å
Pd ×4 at 0.0000 0.0000 0.7500; neighbours 2 Pd at 2.93 Å, 8 Th at 3.10 Å
Volume 78.0 Å³ per formula unit, formation energy −0.540 eV/atom
Same arrangement of atoms: PdPb2, Zr2Al, Mg2Ni, Zr2Ni

---

V3O8
Space group C2/m (No. 12), 22 atoms in the conventional cell
Cell: a = 18.464 Å, b = 3.502 Å, c = 4.569 Å, β = 94.52 °
V ×2 at 0.0000 0.0000 0.5000; neighbours 4 O at 1.77–1.86 Å
V ×4 at 0.3126 0.5000 0.6332; neighbours 5 O at 1.58–2.02 Å
O ×4 at 0.4736 0.5000 0.0986; neighbours 1 O at 1.38 Å, 1 V at 1.86 Å
O ×4 at 0.4061 0.5000 0.5564; neighbours 2 V at 1.77–1.79 Å
O ×4 at 0.3139 0.5000 0.9792; neighbours 1 V at 1.58 Å
O ×4 at 0.2066 0.5000 0.4879; neighbours 3 V at 1.86–2.02 Å
Volume 147.2 Å³ per formula unit, formation energy −1.869 eV/atom

---

TbPu3
Space group P6_3/mmc (No. 194), 8 atoms in the conventional cell
Cell: a = 6.835 Å, c = 5.528 Å
Tb ×2 at 0.6667 0.3333 0.2500; neighbours 12 Pu at 3.41 Å, 6 Tb at 4.82 Å
Pu ×6 at 0.3282 0.1641 0.7500; neighbours 8 Pu at 3.36–3.47 Å, 4 Tb at 3.41 Å
Volume 111.8 Å³ per formula unit, formation energy 0.033 eV/atom
Same arrangement of atoms: LaPu3, BaCe3

# Relaxed crystal structure (±0.03 eV per atom)

### RbK2SbCl6
Space group Fm-3m (No. 225), 40 atoms in the conventional cell
Cell: a = 11.245 Å
K ×8 at 0.7500 0.7500 0.7500; neighbours 12 Cl at 3.98 Å
Rb ×4 at 0.0000 0.0000 0.5000; neighbours 6 Cl at 3.01 Å
Sb ×4 at 0.5000 0.0000 0.5000; neighbours 6 Cl at 2.61 Å
Cl ×24 at 0.7325 0.0000 0.5000; neighbours 1 Sb at 2.61 Å, 1 Rb at 3.01 Å, 4 K at 3.98 Å
Volume 355.5 Å³ per formula unit, formation energy -16.33 eV per formula unit
Same arrangement of atoms: K2HgPdF6, Sr2CrSbO6, K2LiCeCl6, Na2LiInCl6